# Crystal structure (computed, machine-learned potential, ±0.05 eV/atom)

### CaIr2B2
Space group Fddd (No. 70), 40 atoms in the conventional cell, origin choice 2
Cell: a = 5.864 Å, b = 9.219 Å, c = 10.735 Å
Ca ×8 at 0.3750 0.8750 0.8750; neighbours 6 B at 2.97–3.13 Å, 8 Ir at 3.03–3.24 Å, 4 Ca at 3.83 Å
B ×16 at 0.8750 0.6966 0.8750; neighbours 4 Ir at 2.07–2.15 Å, 3 Ca at 2.97–3.13 Å
Ir ×16 at 0.3750 0.3750 0.0038; neighbours 4 B at 2.07–2.15 Å, 3 Ir at 2.73–2.76 Å, 4 Ca at 3.03–3.24 Å
Volume 72.5 Å³ per formula unit, formation energy -0.595 eV/atom